# Relaxed crystal structure (calculated, machine-learned potential, ±5 kJ/mol per atom)

### MgPb3
Space group I4/mmm (No. 139), 8 atoms in the conventional cell
Cell: a = 4.767 Å, c = 9.749 Å
Mg ×2 at 0.0000 0.0000 0.0000
Pb ×2 at 0.0000 0.0000 0.5000
Pb ×4 at 0.5000 0.0000 0.7500
Volume 110.8 Å³ per formula unit, formation energy −2 kJ/mol
Same arrangement of atoms: PrY3, Al3Sn, NaIn3, CePr3

* * *

# Relaxed crystal structures (±3 kJ/mol per atom)

### KCrF4
Space group Pnma (No. 62), 144 atoms in the conventional cell
Cell: a = 15.563 Å, b = 7.381 Å, c = 18.164 Å
K ×4 at 0.0413 0.2500 0.4688; neighbours 11 F at 2.63–3.34 Å
K ×4 at 0.5399 0.7500 0.5240; neighbours 9 F at 2.66–2.90 Å
K ×4 at 0.5663 0.7500 0.1839; neighbours 9 F at 2.59–3.15 Å
K ×4 at 0.9003 0.7500 0.1643; neighbours 7 F at 2.57–2.70 Å
K ×4 at 0.7828 0.7500 0.7099; neighbours 9 F at 2.69–3.03 Å
K ×4 at 0.9554 0.2500 0.2116; neighbours 10 F at 2.62–3.16 Å
Cr ×8 at 0.6317 0.5005 0.3690; neighbours 6 F at 1.85–1.94 Å
Cr ×8 at 0.8654 0.5022 0.3741; neighbours 6 F at 1.85–1.95 Å
Cr ×8 at 0.7477 0.5006 0.5481; neighbours 6 F at 1.84–1.94 Å
F ×8 at 0.5953 0.4540 0.2740; neighbours 1 Cr at 1.85 Å, 3 K at 2.66–2.77 Å
F ×8 at 0.6664 0.5473 0.4693; neighbours 2 Cr at 1.93 Å, 1 K at 2.66 Å
F ×8 at 0.5190 0.5394 0.4005; neighbours 1 Cr at 1.87 Å, 4 K at 2.69–3.11 Å
F ×8 at 0.7491 0.4506 0.3400; neighbours 2 Cr at 1.94 Å, 1 K at 2.83 Å
F ×8 at 0.9008 0.5431 0.2782; neighbours 1 Cr at 1.85 Å, 3 K at 2.57–3.07 Å
F ×4 at 0.6154 0.2500 0.3958; neighbours 2 Cr at 1.93 Å, 2 K at 2.82–3.16 Å
F ×4 at 0.8954 0.2500 0.3597; neighbours 2 Cr at 1.94 Å, 2 K at 2.85–3.01 Å
F ×4 at 0.6461 0.7500 0.3434; neighbours 2 Cr at 1.91 Å, 1 K at 3.15 Å
F ×4 at 0.8336 0.7500 0.3898; neighbours 2 Cr at 1.92 Å, 1 K at 3.22 Å
F ×8 at 0.9749 0.5447 0.4100; neighbours 1 Cr at 1.85 Å, 3 K at 2.63–2.69 Å
F ×4 at 0.7837 0.7500 0.5431; neighbours 2 Cr at 1.93 Å, 2 K at 2.73–3.03 Å
F ×8 at 0.6626 0.5601 0.6161; neighbours 1 Cr at 1.86 Å, 4 K at 2.64–2.90 Å
F ×8 at 0.8329 0.4475 0.4744; neighbours 2 Cr at 1.93 Å, 1 K at 3.14 Å
F ×8 at 0.8269 0.4724 0.6222; neighbours 1 Cr at 1.84 Å, 3 K at 2.59–3.34 Å
F ×4 at 0.7117 0.2500 0.5508; neighbours 2 Cr at 1.93 Å, 1 K at 2.70 Å
Volume 86.9 Å³ per formula unit, formation energy -1775 kJ/mol

### MgCu2Mo2O8
Space group P-1 (No. 2), 13 atoms in the conventional cell
Cell: a = 4.997 Å, b = 5.705 Å, c = 5.918 Å, α = 109.50 °, β = 91.82 °, γ = 115.92 °
Mg ×1 at 0.5000 0.0000 0.5000; neighbours 6 O at 2.05–2.16 Å
Cu ×2 at 0.9597 0.8998 0.7571; neighbours 5 O at 1.99–2.37 Å
Mo ×2 at 0.2649 0.5330 0.8370; neighbours 6 O at 1.77–2.29 Å
O ×2 at 0.0351 0.7573 0.4183; neighbours 1 Mo at 1.81 Å, 1 Cu at 2.01 Å, 1 Mg at 2.05 Å
O ×2 at 0.5483 0.7194 0.1717; neighbours 2 Mo at 2.02–2.04 Å, 1 Mg at 2.16 Å, 1 Cu at 2.37 Å
O ×2 at 0.5017 0.7479 0.6929; neighbours 1 Mo at 1.77 Å, 1 Cu at 2.03 Å, 1 Mg at 2.12 Å
O ×2 at 0.9487 0.2795 0.0365; neighbours 2 Mo at 1.83–2.29 Å, 2 Cu at 1.99–2.27 Å
Volume 139.9 Å³ per formula unit, formation energy -2304 kJ/mol

### Cs3ScBr6
Space group Fm-3m (No. 225), 40 atoms in the conventional cell
Cell: a = 11.848 Å
Cs ×8 at 0.7500 0.7500 0.7500; neighbours 12 Br at 4.20 Å
Cs ×4 at 0.5000 0.5000 0.5000; neighbours 6 Br at 3.30 Å
Sc ×4 at 0.5000 0.5000 0.0000; neighbours 6 Br at 2.62 Å
Br ×24 at 0.2213 0.0000 0.0000; neighbours 1 Sc at 2.62 Å, 5 Cs at 3.30–4.20 Å
Volume 415.8 Å³ per formula unit, formation energy -1953 kJ/mol
Same arrangement of atoms: Rb3GaCl6, Rb3SmCl6, Rb3YF6, Rb3TlF6